Relaxed crystal structures (computed, ±5 kJ/mol per atom)

### SmMoClO4
Space group C2/m (No. 12), 28 atoms in the conventional cell
Cell: a = 10.311 Å, b = 7.349 Å, c = 6.890 Å, β = 106.59 °
Sm ×4; neighbours 6 O at 2.34–2.59 Å, 2 Cl at 2.75–2.77 Å
Mo ×4; neighbours 4 O at 1.74–1.79 Å
Cl ×4; neighbours 2 Sm at 2.75–2.77 Å
O ×8; neighbours 1 Mo at 1.79 Å, 2 Sm at 2.34–2.59 Å
O ×4; neighbours 1 Mo at 1.74 Å, 1 Sm at 2.37 Å
O ×4; neighbours 1 Mo at 1.74 Å, 1 Sm at 2.37 Å
Volume 125.1 Å³ per formula unit, formation energy -1788 kJ/mol

### Ca4Al5CrH2Si6O26
Space group P-1 (No. 2), 44 atoms in the conventional cell
Cell: a = 5.581 Å, b = 8.834 Å, c = 10.108 Å, α = 115.25 °, β = 90.28 °, γ = 90.01 °
Ca ×2; neighbours 9 O at 2.26–3.01 Å
Ca ×2; neighbours 10 O at 2.26–3.08 Å
Al ×1; neighbours 6 O at 1.85–1.92 Å
Al ×1; neighbours 6 O at 1.85–1.92 Å
Al ×1; neighbours 6 O at 1.84–1.92 Å
Al ×2; neighbours 6 O at 1.78–2.22 Å
Cr ×1; neighbours 6 O at 1.93–1.99 Å
Si ×2; neighbours 4 O at 1.59–1.63 Å
Si ×2; neighbours 4 O at 1.56–1.66 Å
Si ×2; neighbours 4 O at 1.62–1.67 Å
H ×2; neighbours 1 O at 0.97 Å
O ×2; neighbours 1 H at 0.97 Å, 2 Al at 1.85 Å, 1 Ca at 2.52 Å
O ×2; neighbours 1 Si at 1.56 Å, 2 Ca at 2.26 Å
O ×2; neighbours 1 Si at 1.62 Å, 1 Al at 1.85 Å, 2 Ca at 2.35–2.53 Å
O ×2; neighbours 1 Si at 1.62 Å, 1 Al at 1.85 Å, 2 Ca at 2.35–2.52 Å
O ×2; neighbours 1 Si at 1.67 Å, 1 Al at 1.92 Å, 1 Cr at 1.97 Å, 1 Ca at 2.48 Å
O ×2; neighbours 1 Si at 1.62 Å, 1 Al at 1.91 Å, 2 Ca at 2.53–2.87 Å
O ×2; neighbours 1 Si at 1.62 Å, 1 Al at 1.93 Å, 2 Ca at 2.52–2.80 Å
O ×2; neighbours 1 Si at 1.66 Å, 1 Cr at 1.99 Å, 1 Al at 2.10 Å, 1 Ca at 2.50 Å
O ×2; neighbours 1 Si at 1.65 Å, 2 Al at 1.92–2.22 Å, 1 Ca at 2.48 Å
O ×2; neighbours 1 Si at 1.64 Å, 2 Al at 1.92 Å, 1 Ca at 2.76 Å
O ×2; neighbours 2 Si at 1.63 Å, 2 Ca at 2.92–3.01 Å
O ×2; neighbours 1 Si at 1.59 Å, 1 Al at 1.78 Å, 2 Ca at 3.00–3.08 Å
O ×2; neighbours 2 Al at 1.84 Å, 1 Cr at 1.93 Å
Volume 450.7 Å³ per formula unit, formation energy -13614 kJ/mol